# L5Ge3 in I4/mcm (No. 140): L = V, Nb and Ta (computed, from a machine-learned potential, ±0.05 eV per atom)

compound  a (Å)   c (Å)  volume per formula unit (Å³)  shortest distance from L (Å)  formation energy (eV per formula unit)
V5Ge3     9.560   4.830  110.4                         2.42                          -3.38
Nb5Ge3    10.146  5.119  131.7                         2.56                          -4.64
Ta5Ge3    10.080  5.148  130.8                         2.57                          -3.77

# L5Si3 in I4/mcm (No. 140): L = Cr, Mo and W (±0.05 eV/atom)

compound,a (Å),c (Å),volume per formula unit (Å³),shortest distance from L (Å),formation energy (eV/atom)
Cr5Si3,9.102,4.611,95.5,2.31,-0.265
Mo5Si3,9.616,4.900,113.3,2.45,-0.379
W5Si3,9.592,4.952,113.9,2.48,-0.141

# R5Si3C in P6_3/mcm (No. 193): R = Tb, Dy, Ho, Er, Tm and Lu (±1.2 kcal/mol per atom)

| compound | a (Å) | c (Å) | formation energy from the elements (kcal/mol) |
| --- | --- | --- | --- |
| Tb5Si3C | 8.439 | 6.389 | -145 |
| Dy5Si3C | 8.382 | 6.346 | -149 |
| Ho5Si3C | 8.334 | 6.316 | -152 |
| Er5Si3C | 8.293 | 6.284 | -153 |
| Tm5Si3C | 8.256 | 6.244 | -153 |
| Lu5Si3C | 8.185 | 6.195 | -149 |

# QAu4 in I4/m (No. 87): Q = Ho, Er, Tm, Yb and Lu (±0.05 eV/atom)

| compound | a (Å) | c (Å) | Q–Au distance (Å) | formation energy from the elements (eV/atom) |
| --- | --- | --- | --- | --- |
| HoAu4 | 6.616 | 4.174 | 2.96 | −0.574 |
| ErAu4 | 6.610 | 4.156 | 2.95 | −0.580 |
| TmAu4 | 6.605 | 4.141 | 2.95 | −0.582 |
| YbAu4 | 6.607 | 4.146 | 2.95 | −0.455 |
| LuAu4 | 6.601 | 4.089 | 2.93 | −0.586 |

# LB in I4_1/amd (No. 141): L = Cr, Mo and W (±5 kJ/mol per atom)

- CrB: a 2.931 Å, c 15.711 Å, volume per formula unit 16.9 Å³, L–B distance 2.17 Å, energy of formation -92 kJ/mol
- MoB: a 3.110 Å, c 16.956 Å, volume per formula unit 20.5 Å³, L–B distance 2.31 Å, energy of formation -95 kJ/mol
- WB: a 3.121 Å, c 16.915 Å, volume per formula unit 20.6 Å³, L–B distance 2.31 Å, energy of formation -65 kJ/mol

# EB in Cmcm (No. 63): E = V, Cr, Fe and Ni (±0.05 eV/atom)

compound	a (Å)	b (Å)	c (Å)	volume per formula unit (Å³)	E–B distance (Å)	formation energy (eV/atom)
VB	3.037	8.030	2.963	18.1	2.23	-0.829
CrB	2.951	7.855	2.914	16.9	2.17	-0.472
FeB	2.937	7.553	2.924	16.2	2.15	-0.274
NiB	2.943	7.347	2.966	16.0	2.10	-0.231